Nd3ZSb5 (P6_3/mcm), Z = Ti, Zr and Hf (computed, ±0.05 eV/atom)

| compound | a (Å) | c (Å) | Z–Sb distance (Å) | formation energy from the elements (eV/atom) |
| --- | --- | --- | --- | --- |
| Nd3TiSb5 | 9.311 | 6.144 | 2.83 | -1.119 |
| Nd3ZrSb5 | 9.379 | 6.233 | 2.93 | -1.179 |
| Nd3HfSb5 | 9.368 | 6.220 | 2.91 | -1.157 |

Polymorphs of SrCaNdSbO6 (±6 kJ/mol)

a) P-4n2, 136.0 Å³ per formula unit, energy above the lowest 38.9 kJ/mol; a = 5.720 Å, c = 8.312 Å
   Sr: 12 O at 2.62–3.28 Å
   Ca: 6 O at 2.19–2.26 Å
   Nd: 8 O at 2.42–2.86 Å
   Sb: 6 O at 1.96 Å
   O: 1 Sb at 1.96 Å, 1 Ca at 2.19–2.26 Å, 1 to 2 Nd at 2.42–2.86 Å, 2 Sr at 2.62–3.28 Å
b) F-43m, 147.8 Å³ per formula unit, energy above the lowest 148.0 kJ/mol; a = 8.393 Å
   Sr: 12 O at 2.97 Å
   Ca: 12 O at 2.97 Å
   Nd: 6 O at 2.24 Å
   Sb: 6 O at 1.95 Å
   O: 1 Sb at 1.95 Å, 1 Nd at 2.24 Å, 2 Ca at 2.97 Å, 2 Sr at 2.97 Å
c) P-4n2, 142.0 Å³ per formula unit, energy above the lowest 57.4 kJ/mol; a = 5.801 Å, c = 8.441 Å
   Sr: 12 O at 2.63–3.34 Å
   Ca: 8 O at 2.50–2.90 Å
   Nd: 6 O at 2.25–2.30 Å
   Sb: 6 O at 1.97 Å
   O: 1 Sb at 1.97 Å, 1 Nd at 2.25–2.30 Å, 1 to 2 Ca at 2.50–2.90 Å, 2 Sr at 2.63–3.34 Å
d) F-43m, 137.1 Å³ per formula unit, energy above the lowest 165.1 kJ/mol; a = 8.185 Å
   Sr: 12 O at 2.90 Å
   Ca: 6 O at 2.16 Å
   Nd: 12 O at 2.90 Å
   Sb: 6 O at 1.94 Å
   O: 1 Sb at 1.94 Å, 1 Ca at 2.16 Å, 2 Sr at 2.90 Å, 2 Nd at 2.90 Å
e) P222, 142.7 Å³ per formula unit, energy above the lowest 57.6 kJ/mol; a = 8.248 Å, b = 8.264 Å, c = 8.375 Å
   Sr: 8 to 12 O at 2.49–3.25 Å
   Ca: 4 to 8 O at 2.37–2.99 Å
   Nd: 6 O at 2.27–2.31 Å
   Sb: 6 O at 1.97 Å
   O: 1 Sb at 1.97 Å, 1 Nd at 2.27–2.31 Å, 0 to 2 Ca at 2.37–2.99 Å, 1 to 2 Sr at 2.49–3.25 Å
f) P-1, 140.0 Å³ per formula unit, energy above the lowest 0.0 kJ/mol; a = 5.743 Å, b = 5.916 Å, c = 8.240 Å, α = 90.0 °, β = 89.6 °, γ = 89.9 °
   Sr: 9 O at 2.49–3.39 Å
   Ca: 8 O at 2.35–3.00 Å
   Nd: 6 O at 2.28–2.34 Å
   Sb: 6 O at 1.98–2.00 Å
   O: 1 Sb at 1.98–2.00 Å, 1 Nd at 2.28–2.34 Å, 1 to 2 Ca at 2.35–3.00 Å, 1 to 2 Sr at 2.49–3.39 Å

Crystal structures (±0.05 eV/atom)

### NdVSb3
Space group P2_1/m (No. 11), 20 atoms in the conventional cell
Cell: a = 7.876 Å, b = 6.081 Å, c = 10.064 Å, β = 90.00 °
Nd ×2 at 0.9174 0.7500 0.2478; neighbours 10 Sb at 3.11–3.56 Å, 4 V at 3.60–3.63 Å, 2 Nd at 4.03 Å
Nd ×2 at 0.4186 0.7500 0.7517; neighbours 10 Sb at 3.11–3.56 Å, 4 V at 3.62 Å, 2 Nd at 4.03 Å
V ×4 at 0.2497 0.0026 0.0498; neighbours 5 Sb at 2.69–2.76 Å, 2 V at 3.01–3.07 Å, 4 Nd at 3.60–3.63 Å
Sb ×4 at 0.2494 0.5002 0.3186; neighbours 1 V at 2.70 Å, 4 Sb at 3.04–3.12 Å, 2 Nd at 3.11 Å
Sb ×2 at 0.9289 0.2500 0.4192; neighbours 3 Sb at 3.12–3.29 Å, 4 Nd at 3.23–3.56 Å
Sb ×2 at 0.9624 0.2500 0.0933; neighbours 4 V at 2.69–2.75 Å, 1 Sb at 3.29 Å, 4 Nd at 3.38–3.56 Å
Sb ×2 at 0.5350 0.7500 0.0935; neighbours 4 V at 2.69–2.76 Å, 1 Sb at 3.29 Å, 4 Nd at 3.39–3.56 Å
Sb ×2 at 0.5703 0.7500 0.4193; neighbours 3 Sb at 3.12–3.29 Å, 4 Nd at 3.23–3.55 Å
Volume 120.5 Å³ per formula unit, formation energy -0.439 eV/atom

### Sr3Y2B4O12
Space group Pnma (No. 62), 84 atoms in the conventional cell
Cell: a = 7.394 Å, b = 15.620 Å, c = 8.630 Å
Sr ×8 at 0.3250 0.6247 0.6551; neighbours 9 O at 2.40–2.97 Å
Sr ×4 at 0.6751 0.7500 0.4715; neighbours 8 O at 2.41–2.63 Å
Y ×8 at 0.4884 0.5827 0.1720; neighbours 7 O at 2.24–2.47 Å
B ×8 at 0.3358 0.4613 0.4464; neighbours 3 O at 1.37–1.38 Å
B ×4 at 0.0221 0.7500 0.6067; neighbours 3 O at 1.38 Å
B ×4 at 0.7805 0.7500 0.1472; neighbours 3 O at 1.34–1.40 Å
O ×8 at 0.4230 0.4113 0.5527; neighbours 1 B at 1.37 Å, 1 Y at 2.47 Å, 2 Sr at 2.63–2.65 Å
O ×8 at 0.3948 0.4639 0.2943; neighbours 1 B at 1.38 Å, 1 Y at 2.24 Å, 2 Sr at 2.45–2.53 Å
O ×8 at 0.1800 0.5051 0.4843; neighbours 1 B at 1.38 Å, 2 Y at 2.30–2.46 Å, 1 Sr at 2.61 Å
O ×4 at 0.1053 0.7500 0.7492; neighbours 1 B at 1.38 Å, 5 Sr at 2.46–2.97 Å
O ×8 at 0.9701 0.6732 0.5394; neighbours 1 B at 1.39 Å, 1 Y at 2.31 Å, 3 Sr at 2.56–2.95 Å
O ×8 at 0.7488 0.6727 0.2238; neighbours 1 B at 1.40 Å, 2 Y at 2.43 Å, 1 Sr at 2.52 Å
O ×4 at 0.3500 0.7500 0.4957; neighbours 1 B at 1.34 Å, 3 Sr at 2.40 Å
Volume 249.2 Å³ per formula unit, formation energy -3.317 eV/atom

Polymorphs of NdSb (±0.3 kcal/mol)

A) Fm-3m, 62.5 Å³ per formula unit, relative energy 0.0 kcal/mol; a = 6.299 Å
   Nd (0.500, 0.000, 0.000): 6 Sb at 3.15 Å, 12 Nd at 4.45 Å
   Sb (0.000, 0.500, 0.500): 6 Nd at 3.15 Å
B) P4/mmm, 54.9 Å³ per formula unit, relative energy 11.9 kcal/mol; a = 4.035 Å, c = 3.375 Å
   Nd (0.000, 0.000, 0.000): 8 Sb at 3.31 Å, 6 Nd at 3.38–4.03 Å
   Sb (0.500, 0.500, 0.500): 8 Nd at 3.31 Å

Polymorphs of Ba2MgNdSbO6 (±1.7 kcal/mol)

A) P1, 194.1 Å³ per formula unit, relative energy 0.0 kcal/mol; a = 6.001 Å, b = 6.002 Å, c = 7.024 Å, α = 65.9 °, β = 65.1 °, γ = 61.1 °
   Ba: 7 to 8 O at 2.54–3.34 Å
   Nd: 6 O at 2.23–2.60 Å
   Mg: 4 O at 1.93–2.08 Å
   Sb: 3 O at 1.92–1.96 Å
   O: 0 to 1 Sb at 1.92–1.96 Å, 1 Nd at 2.23–2.60 Å, 2 to 3 Ba at 2.54–3.34 Å, 0 to 1 Mg at 1.93–2.08 Å

B) P1, 205.6 Å³ per formula unit, relative energy 29.8 kcal/mol; a = 6.281 Å, b = 6.328 Å, c = 6.528 Å, α = 66.7 °, β = 71.3 °, γ = 60.9 °
   Ba: 5 to 6 O at 2.50–3.32 Å
   Nd: 6 O at 2.24–2.60 Å
   Mg: 4 O at 1.96–2.03 Å
   Sb: 3 O at 1.94–2.04 Å
   O: 0 to 1 Mg at 1.96–2.03 Å, 1 Nd at 2.24–2.60 Å, 1 to 2 Ba at 2.50–3.32 Å, 0 to 1 Sb at 1.94–2.04 Å

C) R3, 206.0 Å³ per formula unit, relative energy 13.0 kcal/mol; a = 6.109 Å, c = 19.124 Å
   Ba: 6 to 9 O at 2.59–3.54 Å
   Nd: 6 O at 2.30–2.44 Å
   Mg: 3 O at 1.92 Å
   Sb: 3 O at 1.95 Å
   O: 0 to 1 Sb at 1.95 Å, 1 Nd at 2.30–2.44 Å, 2 to 3 Ba at 2.59–3.54 Å, 0 to 1 Mg at 1.92 Å

Polymorphs of NdVSb3 (±3 kJ/mol)

1) P2_1/m, 120.5 Å³ per formula unit, relative energy 0.0 kJ/mol; a = 7.876 Å, b = 6.081 Å, c = 10.064 Å, β = 90.0 °
   Nd (0.917, 0.750, 0.248): 10 Sb at 3.11–3.56 Å, 4 V at 3.60–3.63 Å, 2 Nd at 4.03 Å
   Nd (0.419, 0.750, 0.752): 10 Sb at 3.11–3.56 Å, 4 V at 3.62 Å, 2 Nd at 4.03 Å
   V (0.250, 0.003, 0.050): 5 Sb at 2.69–2.76 Å, 2 V at 3.01–3.07 Å, 4 Nd at 3.60–3.63 Å
   Sb (0.249, 0.500, 0.319): 1 V at 2.70 Å, 4 Sb at 3.04–3.12 Å, 2 Nd at 3.11 Å
   Sb (0.929, 0.250, 0.419): 3 Sb at 3.12–3.29 Å, 4 Nd at 3.23–3.56 Å
   Sb (0.962, 0.250, 0.093): 4 V at 2.69–2.75 Å, 1 Sb at 3.29 Å, 4 Nd at 3.38–3.56 Å
   Sb (0.535, 0.750, 0.094): 4 V at 2.69–2.76 Å, 1 Sb at 3.29 Å, 4 Nd at 3.39–3.56 Å
   Sb (0.570, 0.750, 0.419): 3 Sb at 3.12–3.29 Å, 4 Nd at 3.23–3.55 Å
2) Pbcm, 120.5 Å³ per formula unit, relative energy 0.0 kJ/mol; a = 10.064 Å, b = 7.876 Å, c = 6.081 Å
   Nd (0.748, 0.418, 0.250): 10 Sb at 3.11–3.56 Å, 4 V at 3.61 Å, 2 Nd at 4.03 Å
   V (0.550, 0.750, 0.000): 5 Sb at 2.69–2.75 Å, 2 V at 3.04 Å, 4 Nd at 3.61 Å
   Sb (0.819, 0.750, 0.500): 1 V at 2.71 Å, 4 Sb at 3.04–3.12 Å, 2 Nd at 3.11 Å
   Sb (0.919, 0.429, 0.750): 3 Sb at 3.12–3.29 Å, 4 Nd at 3.23–3.56 Å
   Sb (0.593, 0.464, 0.750): 4 V at 2.69–2.75 Å, 1 Sb at 3.29 Å, 4 Nd at 3.39–3.56 Å

Polymorphs of NdFeSb3 (±7 meV/atom)

A) Pbcm, 116.2 Å³ per formula unit, energy above the lowest 0 meV/atom; a = 12.623 Å, b = 6.108 Å, c = 12.060 Å
   Nd: 9 Sb at 3.19–3.43 Å, 2 Fe at 3.26–3.50 Å, 4 Nd at 4.19–4.40 Å
   Fe: 6 Sb at 2.59–2.67 Å, 1 Fe at 2.68 Å, 2 Nd at 3.26–3.50 Å
   Sb: 0 to 4 Fe at 2.59–2.67 Å, 1 to 5 Sb at 2.99–3.34 Å, 1 to 4 Nd at 3.19–3.43 Å
B) Pbcm, 117.7 Å³ per formula unit, energy above the lowest 20 meV/atom; a = 12.574 Å, b = 6.146 Å, c = 18.282 Å
   Nd: 9 Sb at 3.19–3.41 Å, 2 Fe at 3.22–3.57 Å, 4 Nd at 4.13–4.52 Å
   Fe: 6 Sb at 2.58–2.68 Å, 0 to 1 Fe at 2.61 Å, 2 Nd at 3.22–3.57 Å
   Sb: 1 to 5 Sb at 2.99–3.33 Å, 1 to 4 Nd at 3.19–3.41 Å, 0 to 4 Fe at 2.58–2.68 Å

NdG4Sb12 (Im-3), G = Fe, Ru and Os (±0.05 eV/atom)

compound: NdFe4Sb12, NdRu4Sb12, NdOs4Sb12
a (Å): 9.075, 9.236, 9.273
G–Sb distance (Å): 2.53, 2.60, 2.62
energy of formation (eV/atom): -0.244, -0.406, -0.247

Reaction energies between solids at 0 K

2 Nd2Se3 + 3 ZrF4 → 4 NdF3 + 3 ZrSe2   -2.42 ± 0.8 eV
Li2O + 2 NaCl → 2 LiCl + Na2O   2.00 ± 0.12 eV
K2O + MgF2 → 2 KF + MgO   -2.72 ± 0.1 eV
2 La2Se3 + 3 HfBr4 → 4 LaBr3 + 3 HfSe2   -5.45 ± 0.8 eV
2 Na2S + ZrTe2 → 2 Na2Te + ZrS2   -1.11 ± 0.3 eV
2 K2Se + HfI4 → 4 KI + HfSe2   -5.41 ± 0.3 eV
3 CaI2 + Al2Te3 → 3 CaTe + 2 AlI3   1.89 ± 0.4 eV
3 SrI2 + Sc2Te3 → 3 SrTe + 2 ScI3   2.29 ± 0.4 eV
3 SrCl2 + 2 NdF3 → 3 SrF2 + 2 NdCl3   1.45 ± 0.12 eV
K2S + 2 RbCl → 2 KCl + Rb2S   0.11 ± 0.16 eV

CuNd3QSe7 (P6_3), Q = Si, Ge and Sn (±0.7 kcal/mol per atom)

| compound | a (Å) | c (Å) | volume per formula unit (Å³) | Q–Se distance (Å) | energy of formation (kcal/mol) |
| --- | --- | --- | --- | --- | --- |
| CuNd3SiSe7 | 10.478 | 5.963 | 283.5 | 2.24 | -448 |
| CuNd3GeSe7 | 10.479 | 6.018 | 286.2 | 2.31 | -433 |
| CuNd3SnSe7 | 10.482 | 6.162 | 293.2 | 2.47 | -434 |